Polymorphs of CoH10P4O16 (calculated, from a machine-learned potential, ±5 kcal/mol)

a) P-1, 289.9 Å³ per formula unit, relative energy 8.3 kcal/mol; a = 5.423 Å, b = 7.393 Å, c = 7.511 Å, α = 100.1 °, β = 98.7 °, γ = 96.6 °
   Co: 6 O at 2.07–2.19 Å
   P: 4 O at 1.49–1.59 Å
   H: 1 O at 0.98–1.00 Å
   O: 1 P at 1.49–1.59 Å, 0 to 1 Co at 2.07–2.19 Å, 0 to 1 H at 0.98–1.00 Å
b) P-1, 296.0 Å³ per formula unit, relative energy 0.0 kcal/mol; a = 5.276 Å, b = 7.156 Å, c = 8.071 Å, α = 100.9 °, β = 97.4 °, γ = 92.4 °
   Co: 6 O at 2.07–2.13 Å
   P: 4 O at 1.50–1.57 Å
   H: 1 O at 0.98–1.01 Å
   O: 0 to 1 H at 0.98–1.01 Å, 1 P at 1.50–1.57 Å, 0 to 1 Co at 2.07–2.13 Å


Crystal structures (±5 kJ/mol per atom)

### LiCoHSO5
Space group P2_1/c (No. 14), 36 atoms in the conventional cell
Cell: a = 9.529 Å, b = 5.384 Å, c = 7.295 Å, β = 109.81 °
Li ×4 at 0.9196 0.5654 0.1804; neighbours 4 O at 1.93–1.97 Å
Co ×4 at 0.4455 0.2354 0.3785; neighbours 6 O at 2.03–2.20 Å
H ×4 at 0.6672 0.5043 0.9011; neighbours 1 O at 0.97 Å
S ×4 at 0.2103 0.9386 0.0135; neighbours 4 O at 1.46–1.49 Å
O ×4 at 0.4331 0.0713 0.6321; neighbours 1 H at 0.97 Å, 3 Co at 2.03–2.09 Å
O ×4 at 0.3497 0.5574 0.4638; neighbours 1 S at 1.49 Å, 2 Co at 2.15–2.20 Å
O ×4 at 0.2409 0.4451 0.7063; neighbours 1 S at 1.48 Å, 1 Li at 1.97 Å, 1 Co at 2.16 Å
O ×4 at 0.8387 0.3180 0.9820; neighbours 1 S at 1.46 Å, 1 Li at 1.93 Å
O ×4 at 0.9058 0.5811 0.6330; neighbours 1 S at 1.47 Å, 2 Li at 1.93 Å
Volume 88.0 Å³ per formula unit, formation energy -1490 kJ/mol

---

### MgCo2H2O4
Space group Cm (No. 8), 18 atoms in the conventional cell
Cell: a = 5.734 Å, b = 3.125 Å, c = 10.152 Å, β = 100.69 °
Mg ×2 at 0.7085 0.0000 0.8006; neighbours 5 O at 1.98–2.19 Å
Co ×2 at 0.2415 0.0000 0.4495; neighbours 4 O at 1.93–2.07 Å
Co ×2 at 0.1144 0.0000 0.0688; neighbours 4 O at 1.91–1.99 Å
H ×2 at 0.5475 0.5000 0.6255; neighbours 1 O at 0.97 Å
H ×2 at 0.3473 0.5000 0.2437; neighbours 1 O at 1.04 Å
O ×2 at 0.7192 0.5000 0.6505; neighbours 1 H at 0.97 Å, 1 Co at 2.07 Å, 2 Mg at 2.19 Å
O ×2 at 0.3959 0.5000 0.3937; neighbours 3 Co at 1.93–1.96 Å
O ×2 at 0.3131 0.5000 0.1399; neighbours 1 H at 1.04 Å, 3 Co at 1.99 Å
O ×2 at 0.5511 0.5000 0.8778; neighbours 1 Co at 1.91 Å, 3 Mg at 1.98–2.03 Å
Volume 89.4 Å³ per formula unit, formation energy -1328 kJ/mol

---

### CoMoH2SeO7
Space group P-1 (No. 2), 24 atoms in the conventional cell
Cell: a = 4.955 Å, b = 6.591 Å, c = 8.818 Å, α = 90.85 °, β = 97.94 °, γ = 110.45 °
Co ×1 at 0.5000 0.0000 0.0000; neighbours 6 O at 2.05–2.13 Å
Co ×1 at 0.0000 0.5000 0.5000; neighbours 6 O at 1.98–2.16 Å
Mo ×2 at 0.2052 0.4052 0.1042; neighbours 6 O at 1.72–2.28 Å
H ×2 at 0.6105 0.1330 0.3631; neighbours 1 O at 0.98 Å
H ×2 at 0.4591 0.2390 0.4803; neighbours 1 O at 0.98 Å
Se ×2 at 0.8614 0.8119 0.2572; neighbours 3 O at 1.66–1.78 Å
O ×2 at 0.1670 0.6923 0.0111; neighbours 2 Mo at 1.87–2.13 Å, 1 Co at 2.13 Å
O ×2 at 0.2690 0.1622 0.1076; neighbours 1 Mo at 1.74 Å, 1 Co at 2.12 Å
O ×2 at 0.6386 0.5864 0.1282; neighbours 1 Se at 1.78 Å, 2 Mo at 2.04–2.28 Å
O ×2 at 0.6639 0.9715 0.2218; neighbours 1 Se at 1.68 Å, 1 Co at 2.05 Å
O ×2 at 0.1472 0.4598 0.2858; neighbours 1 Mo at 1.72 Å, 1 Co at 2.16 Å
O ×2 at 0.6397 0.2416 0.4460; neighbours 2 H at 0.98 Å, 1 Co at 1.98 Å
O ×2 at 0.7871 0.7139 0.4252; neighbours 1 Se at 1.66 Å, 1 Co at 2.10 Å
Volume 133.3 Å³ per formula unit, formation energy -1642 kJ/mol

---

### CoH4N2O8
Space group P2_1/c (No. 14), 30 atoms in the conventional cell
Cell: a = 5.629 Å, b = 8.529 Å, c = 7.992 Å, β = 132.10 °
Co ×2 at 0.5000 0.5000 0.0000; neighbours 6 O at 2.04–2.11 Å
H ×4 at 0.1236 0.0156 0.7193; neighbours 1 O at 0.97 Å
H ×4 at 0.0313 0.1120 0.8309; neighbours 1 O at 0.97 Å
N ×4 at 0.4236 0.7977 0.1593; neighbours 3 O at 1.22–1.27 Å
O ×4 at 0.5568 0.7361 0.0972; neighbours 1 N at 1.26 Å, 1 Co at 2.10 Å
O ×4 at 0.1879 0.7397 0.1141; neighbours 1 N at 1.22 Å
O ×4 at 0.5469 0.9244 0.2714; neighbours 1 N at 1.27 Å, 1 Co at 2.11 Å
O ×4 at 0.9864 0.0142 0.7529; neighbours 2 H at 0.97 Å, 1 Co at 2.04 Å
Volume 142.3 Å³ per formula unit, formation energy -1111 kJ/mol

---

### CoH17P2N4O9
Space group P2_1/c (No. 14), 132 atoms in the conventional cell
Cell: a = 7.281 Å, b = 13.809 Å, c = 11.110 Å, β = 91.01 °
Co ×4 at 0.8960 0.9636 0.7746; neighbours 4 N at 1.92–1.95 Å, 2 O at 1.93 Å
P ×4 at 0.1591 0.8172 0.8976; neighbours 4 O at 1.50–1.63 Å
P ×4 at 0.2853 0.9184 0.6870; neighbours 4 O at 1.49–1.60 Å
H ×4 at 0.8188 0.9932 0.5650; neighbours 1 N at 1.02 Å
H ×4 at 0.8148 0.0993 0.6339; neighbours 1 N at 1.02 Å
H ×4 at 0.6374 0.0249 0.6432; neighbours 1 N at 1.02 Å
H ×4 at 0.5772 0.0047 0.8321; neighbours 1 N at 1.02 Å
H ×4 at 0.6852 0.9444 0.9418; neighbours 1 N at 1.03 Å
H ×4 at 0.7223 0.0631 0.9210; neighbours 1 N at 1.02 Å
H ×4 at 0.0284 0.0837 0.9169; neighbours 1 N at 1.02 Å
H ×4 at 0.9742 0.1419 0.7912; neighbours 1 N at 1.02 Å
H ×4 at 0.1634 0.0770 0.8010; neighbours 1 N at 1.02 Å
H ×4 at 0.7486 0.8394 0.6396; neighbours 1 N at 1.02 Å
H ×4 at 0.8558 0.7889 0.7558; neighbours 1 N at 1.02 Å
H ×4 at 0.6472 0.8322 0.7708; neighbours 1 N at 1.02 Å
H ×4 at 0.7058 0.8894 0.3992; neighbours 1 O at 0.97 Å
H ×4 at 0.8855 0.8288 0.4187; neighbours 1 O at 0.98 Å
H ×4 at 0.5042 0.8255 0.0300; neighbours 1 O at 0.97 Å
H ×4 at 0.6816 0.7723 0.0005; neighbours 1 O at 0.97 Å
H ×4 at 0.3229 0.7976 0.5610; neighbours 1 O at 1.01 Å
N ×4 at 0.7776 0.0281 0.6406; neighbours 3 H at 1.02 Å, 1 Co at 1.93 Å
N ×4 at 0.6988 0.9984 0.8789; neighbours 3 H at 1.02 Å, 1 Co at 1.92 Å
N ×4 at 0.0290 0.0795 0.8251; neighbours 3 H at 1.02 Å, 1 Co at 1.95 Å
N ×4 at 0.7695 0.8437 0.7305; neighbours 3 H at 1.02 Å, 1 Co at 1.95 Å
O ×4 at 0.0218 0.9004 0.9075; neighbours 1 P at 1.53 Å, 1 Co at 1.93 Å
O ×4 at 0.2598 0.8040 0.0163; neighbours 1 P at 1.51 Å
O ×4 at 0.0773 0.7264 0.8444; neighbours 1 P at 1.50 Å
O ×4 at 0.3175 0.8546 0.8061; neighbours 2 P at 1.60–1.63 Å
O ×4 at 0.0813 0.9243 0.6618; neighbours 1 P at 1.51 Å, 1 Co at 1.93 Å
O ×4 at 0.3842 0.0124 0.7041; neighbours 1 P at 1.49 Å
O ×4 at 0.3810 0.8610 0.5855; neighbours 1 H at 1.01 Å, 1 P at 1.55 Å
O ×4 at 0.7705 0.8475 0.4562; neighbours 2 H at 0.97 Å
O ×4 at 0.6369 0.8334 0.0322; neighbours 2 H at 0.97 Å
Volume 279.2 Å³ per formula unit, formation energy -3535 kJ/mol

---

### Co2H11P3N2O9
Space group P31c (No. 159), 54 atoms in the conventional cell
Cell: a = 5.340 Å, c = 18.616 Å
Co ×2 at 0.6667 0.3333 0.1681; neighbours 6 O at 2.06–2.15 Å
Co ×2 at 0.3333 0.6667 0.8242; neighbours 6 O at 2.08–2.18 Å
P ×2 at 0.0000 0.0000 0.1259; neighbours 1 H at 1.38 Å, 3 O at 1.53 Å
P ×2 at 0.0000 0.0000 0.8692; neighbours 1 H at 1.39 Å, 3 O at 1.53 Å
P ×2 at 0.3333 0.6667 0.2659; neighbours 1 H at 1.38 Å, 3 O at 1.53 Å
H ×6 at 0.1539 0.6698 0.0557; neighbours 1 N at 1.03 Å
H ×6 at 0.8457 0.3303 0.9455; neighbours 1 N at 1.03 Å
H ×2 at 0.3333 0.6667 0.9813; neighbours 1 N at 1.02 Å
H ×2 at 0.6667 0.3333 0.0199; neighbours 1 N at 1.02 Å
H ×2 at 0.0000 0.0000 0.2001; neighbours 1 P at 1.38 Å
H ×2 at 0.0000 0.0000 0.7947; neighbours 1 P at 1.39 Å
H ×2 at 0.6667 0.3333 0.8401; neighbours 1 P at 1.38 Å
N ×2 at 0.3333 0.6667 0.0360; neighbours 4 H at 1.02 Å
N ×2 at 0.6667 0.3333 0.9652; neighbours 4 H at 1.02 Å
O ×6 at 0.4923 0.9867 0.2452; neighbours 1 P at 1.53 Å, 2 Co at 2.15–2.18 Å
O ×6 at 0.3131 0.1838 0.1010; neighbours 1 P at 1.53 Å, 1 Co at 2.06 Å
O ×6 at 0.6857 0.8162 0.8933; neighbours 1 P at 1.53 Å, 1 Co at 2.08 Å
Volume 229.9 Å³ per formula unit, formation energy -3350 kJ/mol


Crystal structures (±0.05 eV/atom)

LiPm2Co
Space group Fm-3m (No. 225), 16 atoms in the conventional cell
Cell: a = 7.025 Å
Li ×4 at 0.5000 0.0000 0.5000; neighbours 8 Pm at 3.04 Å
Pm ×8 at 0.7500 0.7500 0.2500; neighbours 4 Co at 3.04 Å, 4 Li at 3.04 Å, 18 Pm at 3.51–4.97 Å
Co ×4 at 0.0000 0.5000 0.0000; neighbours 8 Pm at 3.04 Å
Volume 86.7 Å³ per formula unit, formation energy -0.020 eV/atom

LiCoS2
Space group Fd-3m (No. 227), 64 atoms in the conventional cell, origin choice 2
Cell: a = 9.629 Å
Li ×16 at 0.5000 0.0000 0.5000; neighbours 6 S at 2.54 Å
Co ×16 at 0.2500 0.2500 0.5000; neighbours 6 S at 2.29 Å
S ×32 at 0.0131 0.2369 0.5131; neighbours 3 Co at 2.29 Å, 3 Li at 2.54 Å
Volume 55.8 Å³ per formula unit, formation energy -0.860 eV/atom
Same arrangement of atoms: LiCoO2, CaMnO2, LiVO2, MgMnO2

LiCo2S4
Space group Fd-3m (No. 227), 56 atoms in the conventional cell, origin choice 2
Cell: a = 9.548 Å
Li ×8 at 0.6250 0.1250 0.1250; neighbours 4 S at 2.30 Å
Co ×16 at 0.0000 0.7500 0.7500; neighbours 6 S at 2.26 Å
S ×32 at 0.7358 0.5142 0.0142; neighbours 3 Co at 2.26 Å, 1 Li at 2.30 Å
Volume 108.8 Å³ per formula unit, formation energy -0.629 eV/atom
Same arrangement of atoms: ZnMn2S4, MgIn2S4, CdIn2Se4, CdGd2O4